Crystal structures (computed, machine-learned potential, ±1.2 kcal/mol per atom)

### Sr5In2Sb6
Space group Pbam (No. 55), 26 atoms in the conventional cell
Cell: a = 12.620 Å, b = 14.702 Å, c = 4.646 Å
Sr ×4 at 0.5887 0.7497 0.0000; neighbours 6 Sb at 3.32–3.36 Å, 6 Sr at 3.84–4.77 Å, 4 In at 3.87–4.04 Å
Sr ×4 at 0.6735 0.0170 0.0000; neighbours 7 Sb at 3.38–3.60 Å, 2 In at 3.71 Å, 7 Sr at 4.07–4.77 Å
Sr ×2 at 0.5000 0.5000 0.0000; neighbours 6 Sb at 3.31–3.33 Å, 6 Sr at 3.84–4.65 Å
In ×4 at 0.8303 0.7133 0.5000; neighbours 4 Sb at 2.83–3.00 Å, 6 Sr at 3.71–4.04 Å
Sb ×4 at 0.1539 0.9052 0.5000; neighbours 1 In at 2.83 Å, 6 Sr at 3.33–3.38 Å
Sb ×4 at 0.1632 0.1758 0.0000; neighbours 2 In at 2.84 Å, 4 Sr at 3.31–3.50 Å
Sb ×4 at 0.5240 0.9048 0.5000; neighbours 1 Sb at 2.87 Å, 1 In at 3.00 Å, 6 Sr at 3.35–3.60 Å
Volume 431.0 Å³ per formula unit, formation energy −287 kcal/mol

### PtH9C3Br
Space group C2/m (No. 12), 224 atoms in the conventional cell
Cell: a = 13.710 Å, b = 13.521 Å, c = 12.613 Å, β = 96.59 °
H ×4 at 0.1101 0.5000 0.3968; neighbours 1 C at 1.09 Å
H ×8 at 0.0871 0.4339 0.5136; neighbours 1 C at 1.09 Å
H ×8 at 0.3634 0.6104 0.4243; neighbours 1 C at 1.09 Å
H ×8 at 0.2470 0.5840 0.3520; neighbours 1 C at 1.09 Å
H ×8 at 0.2558 0.6741 0.4553; neighbours 1 C at 1.09 Å
H ×4 at 0.0161 0.5000 0.8611; neighbours 1 C at 1.09 Å
H ×8 at 0.0402 0.5660 0.7446; neighbours 1 C at 1.09 Å
H ×8 at 0.1974 0.6752 0.9201; neighbours 1 C at 1.09 Å
H ×8 at 0.1092 0.5987 0.9739; neighbours 1 C at 1.09 Å
H ×8 at 0.2358 0.5880 0.0223; neighbours 1 C at 1.09 Å
H ×8 at 0.9236 0.2217 0.5732; neighbours 1 C at 1.09 Å
H ×8 at 0.9174 0.3176 0.6690; neighbours 1 C at 1.09 Å
H ×8 at 0.0329 0.2633 0.6510; neighbours 1 C at 1.09 Å
H ×8 at 0.9078 0.2222 0.9435; neighbours 1 C at 1.09 Å
H ×8 at 0.9723 0.3075 0.8694; neighbours 1 C at 1.09 Å
H ×8 at 0.8431 0.2924 0.8381; neighbours 1 C at 1.09 Å
H ×8 at 0.0840 0.1209 0.8983; neighbours 1 C at 1.09 Å
H ×8 at 0.6146 0.5978 0.7666; neighbours 1 C at 1.09 Å
H ×8 at 0.1057 0.2216 0.8124; neighbours 1 C at 1.09 Å
Pt ×4 at 0.2647 0.5000 0.5414; neighbours 3 C at 2.03 Å, 3 Br at 2.66 Å
Pt ×4 at 0.2051 0.5000 0.8389; neighbours 3 C at 2.03 Å, 3 Br at 2.63–2.67 Å
Pt ×8 at 0.9309 0.1441 0.7605; neighbours 3 C at 2.03 Å, 3 Br at 2.64–2.67 Å
C ×4 at 0.1204 0.5000 0.4838; neighbours 3 H at 1.09 Å, 1 Pt at 2.03 Å
C ×8 at 0.2848 0.6040 0.4298; neighbours 3 H at 1.09 Å, 1 Pt at 2.03 Å
C ×4 at 0.0581 0.5000 0.7927; neighbours 3 H at 1.09 Å, 1 Pt at 2.03 Å
C ×8 at 0.1837 0.6022 0.9520; neighbours 3 H at 1.09 Å, 1 Pt at 2.03 Å
C ×8 at 0.9545 0.2495 0.6512; neighbours 3 H at 1.09 Å, 1 Pt at 2.03 Å
C ×8 at 0.9119 0.2548 0.8650; neighbours 3 H at 1.09 Å, 1 Pt at 2.03 Å
C ×8 at 0.0760 0.1472 0.8160; neighbours 3 H at 1.09 Å, 1 Pt at 2.03 Å
Br ×4 at 0.4520 0.5000 0.6242; neighbours 3 Pt at 2.64–2.66 Å
Br ×4 at 0.3957 0.5000 0.8954; neighbours 3 Pt at 2.63–2.67 Å
Br ×8 at 0.2401 0.6336 0.6917; neighbours 3 Pt at 2.66 Å
Volume 145.2 Å³ per formula unit, formation energy −38 kcal/mol

### Na7Mg3NbSi3S3O24
Space group P1 (No. 1), 123 atoms in the conventional cell
Cell: a = 8.893 Å, b = 8.899 Å, c = 21.931 Å, α = 90.89 °, β = 90.67 °, γ = 119.90 °
Na: neighbours 5 to 8 O at 2.22–3.02 Å
Mg: neighbours 5 to 6 O at 1.91–2.53 Å
Nb: neighbours 6 O at 1.84–2.27 Å
Si: neighbours 4 O at 1.58–1.73 Å
S: neighbours 4 O at 1.44–1.54 Å
O: neighbours 0 to 1 Si at 1.58–1.73 Å, 0 to 2 Mg at 1.91–2.53 Å, 0 to 4 Na at 2.22–3.02 Å, 0 to 1 S at 1.44–1.54 Å, 0 to 1 Nb at 1.84–2.27 Å
Volume 501.3 Å³ per formula unit, formation energy −2322 kcal/mol

Crystal structures (±3 kJ/mol per atom)

### NSe2O6
Space group P1 (No. 1), 36 atoms in the conventional cell
Cell: a = 4.286 Å, b = 6.169 Å, c = 22.984 Å, α = 90.20 °, β = 90.01 °, γ = 90.05 °
Se ×1 at 0.8174 0.9444 0.7162
Se ×1 at 0.3156 0.6770 0.7832
Se ×1 at 0.1839 0.5545 0.2160
Se ×1 at 0.6860 0.8222 0.2834
Se ×1 at 0.6664 0.4923 0.0192
Se ×1 at 0.8345 0.6708 0.4812
Se ×1 at 0.3345 0.0091 0.5195
Se ×1 at 0.1664 0.8301 0.9812
N ×1 at 0.0813 0.4064 0.6290
N ×1 at 0.4883 0.2115 0.8711
N ×1 at 0.9072 0.0923 0.1294
N ×1 at 0.5057 0.2885 0.3709
O ×1 at 0.6282 0.1563 0.7315
O ×1 at 0.1236 0.4668 0.7672
O ×1 at 0.3729 0.3424 0.2310
O ×1 at 0.8777 0.0324 0.2677
O ×1 at 0.0657 0.9054 0.7771
O ×1 at 0.5650 0.7173 0.7226
O ×1 at 0.9358 0.5938 0.2770
O ×1 at 0.4365 0.7815 0.2228
O ×1 at 0.0095 0.8949 0.6591
O ×1 at 0.5081 0.7210 0.8406
O ×1 at 0.9915 0.6039 0.1591
O ×1 at 0.4935 0.7785 0.3408
O ×1 at 0.4797 0.4593 0.0777
O ×1 at 0.0205 0.6372 0.4226
O ×1 at 0.5211 0.0431 0.5779
O ×1 at 0.9801 0.8627 0.9227
O ×1 at 0.6434 0.4972 0.5168
O ×1 at 0.4138 0.6062 0.9665
O ×1 at 0.3571 0.0043 0.0170
O ×1 at 0.5872 0.8945 0.4667
O ×1 at 0.8576 0.3181 0.9836
O ×1 at 0.0874 0.7854 0.5340
O ×1 at 0.1430 0.1826 0.4840
O ×1 at 0.9136 0.7161 0.0339
Volume 151.9 Å³ per formula unit, formation energy 129 kJ/mol

### La3YHf4O14
Space group P1 (No. 1), 22 atoms in the conventional cell
Cell: a = 7.532 Å, b = 7.534 Å, c = 7.543 Å, α = 60.35 °, β = 60.32 °, γ = 60.21 °
La ×1 at 0.4499 0.4497 0.0423
La ×1 at 0.4563 0.9565 0.5495
La ×1 at 0.9560 0.4555 0.5489
Y ×1 at 0.4710 0.4767 0.5074
Hf ×1 at 0.9546 0.9546 0.0451
Hf ×1 at 0.9549 0.9548 0.5472
Hf ×1 at 0.9541 0.4536 0.0454
Hf ×1 at 0.4538 0.9541 0.0455
O ×1 at 0.2777 0.2774 0.9810
O ×1 at 0.0400 0.0399 0.7108
O ×1 at 0.5743 0.5750 0.6621
O ×1 at 0.8753 0.8748 0.3752
O ×1 at 0.2901 0.8611 0.3810
O ×1 at 0.8694 0.2876 0.9625
O ×1 at 0.2872 0.8698 0.9631
O ×1 at 0.8614 0.2894 0.3808
O ×1 at 0.6189 0.6191 0.1360
O ×1 at 0.3378 0.3380 0.4231
O ×1 at 0.6260 0.0303 0.7191
O ×1 at 0.0336 0.6237 0.1281
O ×1 at 0.6233 0.0341 0.1286
O ×1 at 0.0344 0.6242 0.7174
Volume 304.7 Å³ per formula unit, formation energy −8299 kJ/mol